Relaxed crystal structure (calculated, machine-learned potential, ±1.2 kcal/mol per atom)

### LiSrTl2
Space group Pmm2 (No. 25), 4 atoms in the conventional cell
Cell: a = 3.713 Å, b = 5.017 Å, c = 5.875 Å
Sr ×1 at 0.0000 0.0000 0.5576; neighbours 8 Tl at 3.31–3.53 Å, 2 Li at 3.55 Å, 2 Sr at 3.71 Å
Li ×1 at 0.0000 0.5000 0.1304; neighbours 6 Tl at 2.94–3.14 Å, 2 Sr at 3.55 Å
Tl ×1 at 0.5000 0.0000 0.0687; neighbours 4 Li at 3.14 Å, 2 Tl at 3.15 Å, 4 Sr at 3.42–3.53 Å
Tl ×1 at 0.5000 0.5000 0.7433; neighbours 2 Li at 2.94 Å, 2 Tl at 3.15 Å, 4 Sr at 3.31 Å
Volume 109.4 Å³ per formula unit, formation energy -30 kcal/mol


Relaxed crystal structure (±3 kJ/mol per atom)

### NiAl2O4
Space group Cm (No. 8), 112 atoms in the conventional cell
Cell: a = 9.864 Å, b = 5.686 Å, c = 18.735 Å, β = 100.20 °
Al ×2 at 0.5028 0.5000 0.0023
Al ×4 at 0.6225 0.7458 0.1254
Al ×2 at 0.7468 0.0000 0.2526
Al ×2 at 0.8479 0.0000 0.5338
Al ×4 at 0.8691 0.2481 0.3755
Al ×2 at 0.1045 0.5000 0.7807
Al ×2 at 0.8973 0.5000 0.2198
Al ×4 at 0.1257 0.7499 0.6242
Al ×2 at 0.1466 0.0000 0.4661
Al ×4 at 0.3805 0.2481 0.8732
Al ×2 at 0.9038 0.0000 0.7163
Al ×2 at 0.1546 0.5000 0.9702
Ni ×2 at 0.8447 0.5000 0.0289
Ni ×2 at 0.8762 0.0000 0.1251
Ni ×2 at 0.0904 0.0000 0.2838
Ni ×2 at 0.1213 0.5000 0.3756
Ni ×2 at 0.8756 0.5000 0.6246
Ni ×2 at 0.9969 0.5000 0.4994
Ni ×2 at 0.1317 0.0000 0.8739
Ni ×2 at 0.2542 0.0000 0.7496
O ×4 at 0.9545 0.2314 0.0626
O ×2 at 0.0691 0.0000 0.1796
O ×2 at 0.6731 0.5000 0.0668
O ×4 at 0.7006 0.2292 0.3138
O ×2 at 0.0658 0.5000 0.1862
O ×4 at 0.7986 0.2400 0.1884
O ×2 at 0.8151 0.0000 0.4373
O ×2 at 0.6800 0.0000 0.0676
O ×2 at 0.9140 0.0000 0.3174
O ×4 at 0.9492 0.7520 0.5669
O ×2 at 0.8073 0.5000 0.4317
O ×4 at 0.0458 0.7530 0.4332
O ×2 at 0.9259 0.5000 0.3169
O ×2 at 0.0713 0.5000 0.6833
O ×2 at 0.1855 0.5000 0.5673
O ×4 at 0.2041 0.2546 0.8156
O ×2 at 0.0660 0.0000 0.6831
O ×2 at 0.3269 0.0000 0.9243
O ×4 at 0.3025 0.2524 0.6835
O ×2 at 0.1801 0.0000 0.5653
O ×2 at 0.9463 0.5000 0.8160
O ×2 at 0.3244 0.5000 0.9370
O ×4 at 0.0561 0.2392 0.9383
O ×2 at 0.9354 0.0000 0.8158
Volume 64.6 Å³ per formula unit, formation energy -1914 kJ/mol